Polymorphs of Co3P4O14 (calculated, machine-learned potential, ±3 kcal/mol)

a) P-1, 248.9 Å³ per formula unit, relative energy 26.2 kcal/mol
   Co: 4 to 5 O at 1.88–2.10 Å
   P: 4 O at 1.48–1.60 Å
   O: 1 to 2 P at 1.48–1.60 Å, 0 to 2 Co at 1.88–2.10 Å

b) P-1, 250.0 Å³ per formula unit, relative energy 28.5 kcal/mol
   Co: 5 to 6 O at 1.83–2.48 Å
   P: 4 O at 1.48–1.60 Å
   O: 1 to 2 P at 1.48–1.60 Å, 0 to 2 Co at 1.83–2.48 Å

c) P-1, 242.6 Å³ per formula unit, relative energy 14.3 kcal/mol
   Co: 5 to 6 O at 1.85–2.32 Å
   P: 4 O at 1.48–1.59 Å
   O: 1 to 2 P at 1.48–1.59 Å, 0 to 2 Co at 1.85–2.32 Å

d) P-1, 250.9 Å³ per formula unit, relative energy 28.5 kcal/mol
   Co: 5 to 6 O at 1.83–2.49 Å
   P: 4 O at 1.48–1.60 Å
   O: 1 to 2 P at 1.48–1.60 Å, 0 to 2 Co at 1.83–2.49 Å

e) P-1, 254.6 Å³ per formula unit, relative energy 0.0 kcal/mol
   Co: 5 to 6 O at 1.89–2.24 Å
   P: 4 O at 1.48–1.61 Å
   O: 1 to 2 P at 1.48–1.61 Å, 0 to 2 Co at 1.89–2.24 Å, 0 to 1 O at 1.47 Å

f) Pc, 238.4 Å³ per formula unit, relative energy 1.8 kcal/mol
   Co: 6 O at 1.88–2.25 Å
   P: 4 O at 1.49–1.61 Å
   O: 1 to 2 P at 1.49–1.61 Å, 0 to 2 Co at 1.88–2.25 Å